Relaxed crystal structures (calculated, ±0.05 eV per atom)

N2I
Space group I4/mcm (No. 140), 12 atoms in the conventional cell
Cell: a = 4.742 Å, c = 13.363 Å
I ×4 at 0.5000 0.5000 0.2500
N ×8 at 0.5817 0.0817 0.0000; neighbours 1 N at 1.10 Å
Volume 75.1 Å³ per formula unit, formation energy 0.34 eV per formula unit

Li4Mn3O5F3
Space group Cm (No. 8), 30 atoms in the conventional cell
Cell: a = 12.890 Å, b = 2.858 Å, c = 10.000 Å, β = 129.80 °
Li ×2 at 0.0026 0.5000 0.2421; neighbours 3 F at 1.89–2.01 Å, 3 O at 2.16–2.19 Å
Li ×2 at 0.9726 0.0000 0.4825; neighbours 2 F at 1.85–2.15 Å, 4 O at 2.03–2.42 Å
Li ×2 at 0.0145 0.5000 0.7624; neighbours 2 F at 1.90 Å, 4 O at 2.01–2.31 Å
Li ×2 at 0.4962 0.5000 0.9988; neighbours 2 F at 1.90 Å, 4 O at 2.00–2.27 Å
Mn ×2 at 0.2536 0.5000 0.6100; neighbours 3 F at 2.05–2.14 Å, 3 O at 2.08–2.24 Å
Mn ×2 at 0.7548 0.0000 0.1434; neighbours 5 O at 1.90–2.21 Å, 1 F at 2.11 Å
Mn ×2 at 0.2558 0.0000 0.8767; neighbours 6 O at 1.86–1.99 Å
O ×2 at 0.8650 0.5000 0.2966; neighbours 2 Mn at 1.90 Å, 3 Li at 2.03–2.16 Å
O ×2 at 0.1536 0.0000 0.9641; neighbours 3 Mn at 1.99 Å, 3 Li at 2.17–2.27 Å
O ×2 at 0.3596 0.0000 0.8070; neighbours 3 Mn at 1.86–2.08 Å, 3 Li at 2.12–2.31 Å
O ×2 at 0.8609 0.0000 0.0363; neighbours 3 Mn at 1.91–2.21 Å, 3 Li at 2.00–2.19 Å
O ×2 at 0.1464 0.5000 0.7188; neighbours 3 Mn at 1.92–2.24 Å, 3 Li at 2.01–2.42 Å
F ×2 at 0.9099 0.0000 0.6050; neighbours 3 Li at 1.85–1.90 Å, 1 Mn at 2.05 Å
F ×2 at 0.5980 0.0000 0.1574; neighbours 3 Li at 1.89 Å, 1 Mn at 2.11 Å
F ×2 at 0.1066 0.0000 0.4240; neighbours 3 Li at 2.01–2.15 Å, 2 Mn at 2.14 Å
Volume 141.5 Å³ per formula unit, formation energy -36.74 eV per formula unit

Fe3Ti3O
Space group Fd-3m (No. 227), 112 atoms in the conventional cell, origin choice 2
Cell: a = 11.082 Å
Ti ×48 at 0.3750 0.1827 0.8750; neighbours 2 O at 2.10 Å, 6 Fe at 2.65–2.82 Å
Fe ×32 at 0.7933 0.2933 0.7933; neighbours 6 Fe at 2.39–2.56 Å, 6 Ti at 2.65–2.81 Å
Fe ×16 at 0.2500 0.7500 0.0000; neighbours 6 Fe at 2.39 Å, 6 Ti at 2.82 Å
O ×16 at 0.2500 0.2500 0.0000; neighbours 6 Ti at 2.10 Å
Volume 85.1 Å³ per formula unit, formation energy -6.80 eV per formula unit
Same arrangement of atoms: Cr3Nb3N, Cr3Ta3N, Zr3V3O, Mn3Ti3O

CH2O4S
Space group C222_1 (No. 20), 32 atoms in the conventional cell
Cell: a = 4.711 Å, b = 9.636 Å, c = 7.677 Å
H ×8 at 0.6742 0.4236 0.0694; neighbours 1 C at 1.09 Å
C ×4 at 0.5474 0.5000 0.0000; neighbours 2 H at 1.09 Å, 2 O at 1.43 Å
S ×4 at 0.0000 0.1704 0.2500; neighbours 4 O at 1.41–1.57 Å
O ×8 at 0.1422 0.0675 0.3826; neighbours 1 C at 1.43 Å, 1 S at 1.57 Å
O ×8 at 0.7735 0.2410 0.3311; neighbours 1 S at 1.41 Å
Volume 87.1 Å³ per formula unit, formation energy -7.34 eV per formula unit

Cs2InAsCl6
Space group Fm-3m (No. 225), 40 atoms in the conventional cell
Cell: a = 10.721 Å
Cs ×8 at 0.7500 0.7500 0.7500; neighbours 12 Cl at 3.80 Å
In ×4 at 0.5000 0.0000 0.0000; neighbours 6 Cl at 2.87 Å
As ×4 at 0.0000 0.0000 0.0000; neighbours 6 Cl at 2.49 Å
Cl ×24 at 0.2321 0.0000 0.0000; neighbours 1 As at 2.49 Å, 1 In at 2.87 Å, 4 Cs at 3.80 Å
Volume 308.0 Å³ per formula unit, formation energy -14.60 eV per formula unit
Same arrangement of atoms: Cs2RbAsF6, NaBa2ReO6, Cs2NaAuF6, Eu2YWO6

VTe4Cl4O
Space group I4_1/a (No. 88), 160 atoms in the conventional cell, origin choice 2
Cell: a = 16.309 Å, c = 14.753 Å
V ×16 at 0.7527 0.5036 0.9037; neighbours 2 O at 1.62–2.07 Å, 4 Cl at 2.37–2.39 Å
Te ×16 at 0.3891 0.2871 0.2167; neighbours 3 Te at 2.74–2.96 Å
Te ×16 at 0.8892 0.7961 0.2660; neighbours 2 Te at 2.75–2.78 Å
Te ×16 at 0.6079 0.7068 0.9839; neighbours 3 Te at 2.75–2.96 Å
Te ×16 at 0.8888 0.2874 0.0004; neighbours 2 Te at 2.74 Å
Cl ×16 at 0.2755 0.1440 0.1328; neighbours 1 V at 2.37 Å
Cl ×16 at 0.6054 0.5360 0.6353; neighbours 1 V at 2.38 Å
Cl ×16 at 0.7868 0.6393 0.1387; neighbours 1 V at 2.39 Å
Cl ×16 at 0.2125 0.8636 0.3880; neighbours 1 V at 2.39 Å
O ×16 at 0.7523 0.9964 0.7365; neighbours 2 V at 1.62–2.07 Å
Volume 245.3 Å³ per formula unit, formation energy -9.00 eV per formula unit

Na5Fe2C2P2O14
Space group P-1 (No. 2), 50 atoms in the conventional cell
Cell: a = 6.494 Å, b = 8.846 Å, c = 10.299 Å, α = 89.31 °, β = 89.87 °, γ = 87.10 °
Na ×2 at 0.2716 0.9228 0.8812; neighbours 6 O at 2.29–3.04 Å
Na ×2 at 0.2644 0.9156 0.3532; neighbours 6 O at 2.34–2.57 Å
Na ×2 at 0.0011 0.7430 0.1272; neighbours 7 O at 2.24–2.81 Å
Na ×2 at 0.9898 0.7371 0.6233; neighbours 7 O at 2.25–2.85 Å
Na ×2 at 0.4811 0.7282 0.6127; neighbours 7 O at 2.25–2.61 Å
Fe ×2 at 0.7320 0.6419 0.8623; neighbours 6 O at 1.92–2.14 Å
Fe ×2 at 0.7406 0.6635 0.3558; neighbours 6 O at 2.01–2.24 Å
P ×2 at 0.2400 0.5757 0.8932; neighbours 4 O at 1.50–1.55 Å
P ×2 at 0.2418 0.5852 0.3967; neighbours 4 O at 1.53–1.55 Å
C ×2 at 0.7556 0.9221 0.8824; neighbours 3 O at 1.26–1.30 Å
C ×2 at 0.7496 0.9507 0.3946; neighbours 3 O at 1.27–1.29 Å
O ×2 at 0.2007 0.9418 0.1074; neighbours 1 C at 1.26 Å, 3 Na at 2.24–2.57 Å
O ×2 at 0.2278 0.9089 0.5877; neighbours 1 C at 1.27 Å, 4 Na at 2.25–3.04 Å
O ×2 at 0.7281 0.8603 0.7702; neighbours 1 C at 1.30 Å, 1 Fe at 2.14 Å, 3 Na at 2.34–2.61 Å
O ×2 at 0.7383 0.8956 0.2799; neighbours 1 C at 1.29 Å, 1 Fe at 2.19 Å, 2 Na at 2.29–2.65 Å
O ×2 at 0.7335 0.8336 0.9819; neighbours 1 C at 1.29 Å, 1 Fe at 2.11 Å, 2 Na at 2.40–2.59 Å
O ×2 at 0.7354 0.8588 0.4926; neighbours 1 C at 1.29 Å, 1 Fe at 2.24 Å, 3 Na at 2.34–2.57 Å
O ×2 at 0.0466 0.6785 0.8615; neighbours 1 P at 1.55 Å, 1 Fe at 2.08 Å, 3 Na at 2.53–2.81 Å
O ×2 at 0.4246 0.6705 0.8547; neighbours 1 P at 1.55 Å, 1 Fe at 2.00 Å, 2 Na at 2.41–2.57 Å
O ×2 at 0.0569 0.6879 0.3535; neighbours 1 P at 1.53 Å, 1 Fe at 2.08 Å, 3 Na at 2.40–2.85 Å
O ×2 at 0.4329 0.6768 0.3759; neighbours 1 P at 1.53 Å, 1 Fe at 2.01 Å, 2 Na at 2.34–2.51 Å
O ×2 at 0.7582 0.5736 0.1750; neighbours 1 P at 1.50 Å, 1 Fe at 2.03 Å, 1 Na at 2.28 Å
O ×2 at 0.7455 0.5632 0.6822; neighbours 1 P at 1.55 Å, 1 Fe at 1.99 Å, 2 Na at 2.31–2.34 Å
O ×2 at 0.2412 0.5456 0.0421; neighbours 1 P at 1.55 Å, 1 Fe at 1.92 Å, 1 Na at 2.45 Å
O ×2 at 0.2251 0.5453 0.5417; neighbours 1 P at 1.54 Å, 1 Fe at 2.12 Å, 2 Na at 2.38–2.50 Å
Volume 295.4 Å³ per formula unit, formation energy -53.75 eV per formula unit

CsThMo2ClO8
Space group P2_1/c (No. 14), 52 atoms in the conventional cell
Cell: a = 10.137 Å, b = 10.007 Å, c = 9.621 Å, β = 95.71 °
Cs ×4 at 0.5161 0.7236 0.0065; neighbours 7 O at 3.05–3.93 Å, 4 Cl at 3.46–3.65 Å
Th ×4 at 0.1702 0.5345 0.3037; neighbours 7 O at 2.37–2.42 Å, 1 Cl at 2.81 Å
Mo ×4 at 0.0832 0.2232 0.4949; neighbours 4 O at 1.76–1.77 Å
Mo ×4 at 0.2073 0.9098 0.2122; neighbours 4 O at 1.71–1.79 Å
Cl ×4 at 0.5605 0.9951 0.2285; neighbours 1 Th at 2.81 Å, 4 Cs at 3.46–3.65 Å
O ×4 at 0.0050 0.6684 0.4043; neighbours 1 Mo at 1.76 Å, 1 Th at 2.42 Å
O ×4 at 0.0339 0.6304 0.1146; neighbours 1 Mo at 1.77 Å, 1 Th at 2.37 Å
O ×4 at 0.0318 0.9111 0.2019; neighbours 1 Mo at 1.77 Å, 1 Th at 2.39 Å
O ×4 at 0.1759 0.3862 0.1093; neighbours 1 Mo at 1.76 Å, 1 Th at 2.39 Å, 1 Cs at 3.59 Å
O ×4 at 0.2005 0.3179 0.4114; neighbours 1 Mo at 1.77 Å, 1 Th at 2.41 Å, 1 Cs at 3.05 Å
O ×4 at 0.2550 0.9285 0.0391; neighbours 1 Mo at 1.79 Å, 1 Th at 2.37 Å, 1 Cs at 3.39 Å
O ×4 at 0.2641 0.7519 0.2831; neighbours 1 Mo at 1.79 Å, 1 Th at 2.39 Å, 2 Cs at 3.18–3.88 Å
O ×4 at 0.7332 0.5362 0.1790; neighbours 1 Mo at 1.71 Å, 2 Cs at 3.22–3.93 Å
Volume 242.8 Å³ per formula unit, formation energy -33.35 eV per formula unit